# Relaxed crystal structures (computed, ±1.2 kcal/mol per atom)

Ba2FeGe2O7
Space group P-42_1m (No. 113), 24 atoms in the conventional cell
Cell: a = 8.460 Å, c = 5.469 Å
Ba ×4 at 0.8340 0.3340 0.9927; neighbours 8 O at 2.68–3.00 Å
Fe ×2 at 0.5000 0.5000 0.5000; neighbours 4 O at 1.99 Å
Ge ×4 at 0.6386 0.1386 0.5366; neighbours 4 O at 1.72–1.79 Å
O ×2 at 0.5000 0.0000 0.6596; neighbours 2 Ge at 1.79 Å, 2 Ba at 2.75 Å
O ×4 at 0.6358 0.1358 0.2223; neighbours 1 Ge at 1.72 Å, 3 Ba at 2.68–2.82 Å
O ×8 at 0.5791 0.3126 0.6833; neighbours 1 Ge at 1.75 Å, 1 Fe at 1.99 Å, 2 Ba at 2.75–3.00 Å
Volume 195.7 Å³ per formula unit, formation energy -682 kcal/mol
Same arrangement of atoms: Be2Eu2SiO7, Sr2MnSi2O7, Ca2MgSi2O7, Na2CoP2O7

---

BaMg2FeH8
Space group P-3m1 (No. 164), 12 atoms in the conventional cell
Cell: a = 4.514 Å, c = 6.863 Å
Ba ×1 at 0.0000 0.0000 0.5000; neighbours 12 H at 2.71–2.79 Å
Mg ×2 at 0.6667 0.3333 0.8872; neighbours 10 H at 1.90–2.26 Å
Fe ×1 at 0.0000 0.0000 0.0000; neighbours 6 H at 1.57 Å
H ×6 at 0.3220 0.1610 0.1368; neighbours 1 Fe at 1.57 Å, 3 Mg at 2.18–2.26 Å, 1 Ba at 2.79 Å
H ×2 at 0.6667 0.3333 0.6102; neighbours 1 Mg at 1.90 Å, 3 Ba at 2.71 Å
Volume 121.1 Å³ per formula unit, formation energy -115 kcal/mol
Same arrangement of atoms: SrMg2FeH8

---

BaFe2H4P4O17
Space group P2_1 (No. 4), 56 atoms in the conventional cell
Cell: a = 9.294 Å, b = 7.912 Å, c = 9.431 Å, β = 117.29 °
Ba ×2 at 0.6704 0.1541 0.8500; neighbours 12 O at 2.73–3.57 Å
Fe ×2 at 0.7645 0.6619 0.7463; neighbours 6 O at 1.97–2.05 Å
Fe ×2 at 0.2581 0.3938 0.7466; neighbours 6 O at 1.97–2.03 Å
P ×2 at 0.9224 0.5874 0.5064; neighbours 4 O at 1.51–1.60 Å
P ×2 at 0.5145 0.7144 0.9077; neighbours 4 O at 1.50–1.59 Å
P ×2 at 0.4247 0.4629 0.5160; neighbours 4 O at 1.52–1.58 Å
P ×2 at 0.0183 0.3388 0.9111; neighbours 4 O at 1.52–1.58 Å
H ×2 at 0.2667 0.9317 0.4936; neighbours 1 O at 0.99 Å
H ×2 at 0.0274 0.1460 0.7524; neighbours 1 O at 0.99 Å
H ×2 at 0.3526 0.8923 0.7268; neighbours 1 O at 0.98 Å
H ×2 at 0.7717 0.1220 0.5039; neighbours 1 O at 0.98 Å
O ×2 at 0.8944 0.6803 0.6309; neighbours 1 P at 1.51 Å, 1 Fe at 1.97 Å
O ×2 at 0.6696 0.1360 0.5104; neighbours 1 H at 0.98 Å, 1 P at 1.58 Å, 1 Ba at 3.20 Å
O ×2 at 0.5985 0.5162 0.5654; neighbours 1 P at 1.52 Å, 1 Fe at 2.05 Å
O ×2 at 0.9315 0.8002 0.9150; neighbours 1 P at 1.52 Å, 1 Fe at 1.97 Å, 2 Ba at 3.52–3.57 Å
O ×2 at 0.6425 0.6404 0.8709; neighbours 1 P at 1.50 Å, 1 Fe at 1.98 Å
O ×2 at 0.8600 0.4364 0.8420; neighbours 1 P at 1.52 Å, 1 Fe at 2.01 Å, 1 Ba at 2.87 Å
O ×2 at 0.8717 0.6874 0.3523; neighbours 1 P at 1.53 Å, 1 Fe at 1.99 Å
O ×2 at 0.4254 0.2518 0.9156; neighbours 1 P at 1.52 Å, 1 Fe at 1.99 Å, 1 Ba at 2.73 Å
O ×2 at 0.1510 0.4271 0.8879; neighbours 1 P at 1.52 Å, 1 Fe at 2.01 Å, 1 Ba at 2.89 Å
O ×2 at 0.4056 0.3603 0.6431; neighbours 1 P at 1.52 Å, 1 Fe at 2.03 Å, 1 Ba at 2.85 Å
O ×2 at 0.1899 0.9227 0.5389; neighbours 1 H at 0.99 Å, 1 P at 1.60 Å
O ×2 at 0.3563 0.3750 0.3550; neighbours 1 P at 1.52 Å, 1 Fe at 2.01 Å, 1 Ba at 2.87 Å
O ×2 at 0.4582 0.8931 0.8224; neighbours 1 H at 0.98 Å, 1 P at 1.59 Å, 1 Ba at 2.78 Å
O ×2 at 0.0960 0.5282 0.5627; neighbours 1 P at 1.52 Å, 1 Fe at 2.00 Å
O ×2 at 0.9756 0.1629 0.8224; neighbours 1 H at 0.99 Å, 1 P at 1.58 Å, 1 Ba at 2.97 Å
O ×2 at 0.3637 0.6065 0.8526; neighbours 1 P at 1.51 Å, 1 Fe at 1.97 Å, 1 Ba at 2.99 Å
O ×2 at 0.1681 0.8695 0.8637; neighbours 1 Ba at 2.96 Å
Volume 308.1 Å³ per formula unit, formation energy -1326 kcal/mol

---

Ba2Fe3HP6O22
Space group P1 (No. 1), 34 atoms in the conventional cell
Cell: a = 4.833 Å, b = 7.857 Å, c = 11.258 Å, α = 88.96 °, β = 89.66 °, γ = 87.23 °
Ba ×1 at 0.7345 0.0016 0.1766; neighbours 10 O at 2.69–3.62 Å
Ba ×1 at 0.2661 0.9933 0.8251; neighbours 10 O at 2.70–3.59 Å
Fe ×1 at 0.9983 0.0018 0.5005; neighbours 6 O at 1.96–2.05 Å
Fe ×1 at 0.7173 0.4953 0.2044; neighbours 6 O at 1.92–2.05 Å
Fe ×1 at 0.2733 0.5083 0.7939; neighbours 6 O at 1.89–2.12 Å
P ×1 at 0.1869 0.7010 0.0521; neighbours 4 O at 1.53–1.55 Å
P ×1 at 0.8245 0.2935 0.9503; neighbours 4 O at 1.52–1.58 Å
P ×1 at 0.2352 0.3028 0.3437; neighbours 4 O at 1.50–1.60 Å
P ×1 at 0.7596 0.6988 0.6560; neighbours 4 O at 1.50–1.59 Å
P ×1 at 0.5202 0.7600 0.4238; neighbours 4 O at 1.50–1.59 Å
P ×1 at 0.4751 0.2434 0.5770; neighbours 4 O at 1.50–1.59 Å
H ×1 at 0.5194 0.4933 0.9890; neighbours 1 O at 1.05 Å
O ×1 at 0.9168 0.6797 0.1211; neighbours 1 P at 1.53 Å, 1 Fe at 2.00 Å, 1 Ba at 2.72 Å
O ×1 at 0.0883 0.3186 0.8790; neighbours 1 P at 1.52 Å, 1 Fe at 2.00 Å, 1 Ba at 2.73 Å
O ×1 at 0.4066 0.5627 0.0904; neighbours 1 P at 1.54 Å, 1 Fe at 2.03 Å
O ×1 at 0.6022 0.4376 0.9113; neighbours 1 H at 1.05 Å, 1 P at 1.58 Å, 1 Fe at 2.12 Å
O ×1 at 0.2726 0.8837 0.0700; neighbours 1 P at 1.53 Å, 3 Ba at 2.75–2.97 Å
O ×1 at 0.7300 0.1151 0.9283; neighbours 1 P at 1.52 Å, 3 Ba at 2.75–2.96 Å
O ×1 at 0.1445 0.6768 0.9174; neighbours 1 P at 1.55 Å, 1 Fe at 2.01 Å, 1 Ba at 2.77 Å
O ×1 at 0.8602 0.3184 0.0836; neighbours 1 P at 1.53 Å, 1 Fe at 2.05 Å, 1 Ba at 2.78 Å
O ×1 at 0.1268 0.1231 0.3499; neighbours 1 P at 1.53 Å, 1 Fe at 2.04 Å, 2 Ba at 2.93–3.62 Å
O ×1 at 0.8698 0.8777 0.6516; neighbours 1 P at 1.53 Å, 1 Fe at 2.05 Å, 2 Ba at 2.93–3.59 Å
O ×1 at 0.0203 0.4379 0.3090; neighbours 1 P at 1.50 Å, 1 Fe at 1.92 Å
O ×1 at 0.9724 0.5619 0.6908; neighbours 1 P at 1.50 Å, 1 Fe at 1.89 Å
O ×1 at 0.6700 0.6482 0.5261; neighbours 2 P at 1.59 Å
O ×1 at 0.3255 0.3538 0.4742; neighbours 2 P at 1.59 Å
O ×1 at 0.4932 0.3004 0.2654; neighbours 1 P at 1.52 Å, 1 Fe at 2.03 Å, 1 Ba at 2.77 Å
O ×1 at 0.5025 0.7002 0.7349; neighbours 1 P at 1.52 Å, 1 Fe at 2.01 Å, 1 Ba at 2.73 Å
O ×1 at 0.6838 0.9208 0.4089; neighbours 1 P at 1.53 Å, 1 Fe at 1.98 Å, 1 Ba at 2.69 Å
O ×1 at 0.3109 0.0829 0.5936; neighbours 1 P at 1.53 Å, 1 Fe at 1.98 Å, 1 Ba at 2.70 Å
O ×1 at 0.2238 0.7971 0.4595; neighbours 1 P at 1.50 Å, 1 Fe at 1.96 Å
O ×1 at 0.7718 0.2052 0.5422; neighbours 1 P at 1.50 Å, 1 Fe at 1.96 Å
O ×1 at 0.5431 0.6608 0.3110; neighbours 1 P at 1.50 Å, 1 Fe at 1.94 Å, 1 Ba at 3.22 Å
O ×1 at 0.4548 0.3442 0.6895; neighbours 1 P at 1.51 Å, 1 Fe at 1.94 Å, 1 Ba at 3.29 Å
Volume 426.9 Å³ per formula unit, formation energy -1980 kcal/mol

* * *

# Relaxed crystal structure (±3 kJ/mol per atom)

BaInFe4O7
Space group F-43m (No. 216), 52 atoms in the conventional cell
Cell: a = 8.828 Å
Ba ×4 at 0.0000 0.0000 0.0000; neighbours 12 O at 3.12 Å
In ×4 at 0.2500 0.2500 0.7500; neighbours 6 O at 2.14 Å
Fe ×16 at 0.3690 0.1310 0.1310; neighbours 4 O at 1.92–2.00 Å
O ×24 at 0.5076 0.7500 0.7500; neighbours 2 Fe at 1.92 Å, 1 In at 2.14 Å, 2 Ba at 3.12 Å
O ×4 at 0.5000 0.0000 0.0000; neighbours 4 Fe at 2.00 Å
Volume 172.0 Å³ per formula unit, formation energy -2271 kJ/mol